Crystal structures (computed, machine-learned potential, ±3 kJ/mol per atom)

### Mo4O5
Space group I4_1md (No. 109), 72 atoms in the conventional cell
Cell: a = 5.811 Å, c = 24.629 Å
Mo ×8 at 0.0000 0.7354 0.2474
Mo ×8 at 0.2284 0.5000 0.0008
Mo ×8 at 0.0000 0.7748 0.0747
Mo ×8 at 0.2564 0.5000 0.1731
O ×8 at 0.0000 0.7418 0.1626
O ×8 at 0.7414 0.0000 0.4191
O ×8 at 0.2295 0.5000 0.0851
O ×8 at 0.0000 0.7620 0.3279
O ×8 at 0.0000 0.7529 0.4980
Volume 103.9 Å³ per formula unit, formation energy -1430 kJ/mol

### Mo2O
Space group R-3m (No. 166), 9 atoms in the conventional cell
Cell: a = 2.886 Å, c = 15.045 Å
Mo ×6 at 0.3333 0.6667 0.9307
O ×3 at 0.6667 0.3333 0.8333
Volume 36.2 Å³ per formula unit, formation energy -205 kJ/mol

### MoO2
Space group I4_1md (No. 109), 24 atoms in the conventional cell
Cell: a = 6.884 Å, c = 5.527 Å
Mo ×4 at 0.5000 0.5000 0.7240
Mo ×4 at 0.5000 0.5000 0.2707
O ×8 at 0.2961 0.5000 0.0067
O ×8 at 0.2780 0.5000 0.4959
Volume 32.7 Å³ per formula unit, formation energy -580 kJ/mol

### Mo9O25
Space group P2/c (No. 13), 68 atoms in the conventional cell
Cell: a = 6.704 Å, b = 5.449 Å, c = 27.724 Å, β = 95.64 °
Mo ×2 at 0.0000 0.2356 0.7500
Mo ×4 at 0.7024 0.7346 0.8009
Mo ×4 at 0.3993 0.2334 0.8543
Mo ×4 at 0.0942 0.7413 0.9091
Mo ×4 at 0.7871 0.2222 0.9614
O ×2 at 0.5000 0.7360 0.7500
O ×4 at 0.8478 0.4890 0.7770
O ×4 at 0.8447 0.9870 0.7777
O ×4 at 0.2002 0.2350 0.8066
O ×4 at 0.5348 0.9759 0.8359
O ×4 at 0.5473 0.4717 0.8332
O ×4 at 0.2655 0.2547 0.4776
O ×4 at 0.9470 0.5443 0.4460
O ×4 at 0.9029 0.0631 0.4522
O ×4 at 0.5635 0.7614 0.4227
O ×4 at 0.2466 0.4884 0.3890
O ×4 at 0.2173 0.9901 0.3933
O ×4 at 0.8951 0.2653 0.3626
Volume 503.9 Å³ per formula unit, formation energy -6421 kJ/mol

### MoO2
Space group Cmcm (No. 63), 24 atoms in the conventional cell
Cell: a = 3.229 Å, b = 9.300 Å, c = 9.590 Å
Mo ×8 at 0.0000 0.3822 0.5648
O ×8 at 0.5000 0.2509 0.8983
O ×4 at 0.0000 0.4447 0.7500
O ×4 at 0.0000 0.0000 0.5000
Volume 36.0 Å³ per formula unit, formation energy -521 kJ/mol

### MoO2
Space group R-3m (No. 166), 9 atoms in the conventional cell
Cell: a = 2.914 Å, c = 14.162 Å
Mo ×3 at 0.3333 0.6667 0.6667
O ×6 at 0.3333 0.6667 0.9196
Volume 34.7 Å³ per formula unit, formation energy -469 kJ/mol
Same arrangement of atoms: CdBr2, PbI2, ZnI2, NiO2

### MoO5
Space group P2_1 (No. 4), 12 atoms in the conventional cell
Cell: a = 3.939 Å, b = 6.699 Å, c = 7.392 Å, β = 92.85 °
Mo ×2 at 0.4236 0.2222 0.0977
O ×2 at 0.4960 0.9898 0.9643
O ×2 at 0.0033 0.1047 0.6303
O ×2 at 0.9832 0.2269 0.0704
O ×2 at 0.4931 0.1852 0.3204
O ×2 at 0.1051 0.2712 0.6643
Volume 97.4 Å³ per formula unit, formation energy -724 kJ/mol

### Mo8O23
Space group P2/c (No. 13), 124 atoms in the conventional cell
Cell: a = 13.342 Å, b = 8.039 Å, c = 16.840 Å, β = 106.08 °
Mo ×4 at 0.9468 0.7951 0.9024
Mo ×4 at 0.8152 0.7962 0.0783
Mo ×4 at 0.0536 0.2956 0.5983
Mo ×4 at 0.3149 0.2940 0.7552
Mo ×4 at 0.5628 0.7069 0.9179
Mo ×4 at 0.4345 0.2066 0.5840
Mo ×4 at 0.6837 0.7923 0.7470
Mo ×4 at 0.8150 0.7070 0.5803
O ×4 at 0.0431 0.7602 0.8457
O ×4 at 0.3034 0.4962 0.2627
O ×4 at 0.5636 0.2441 0.1650
O ×4 at 0.5645 0.2488 0.6646
O ×4 at 0.5004 0.2265 0.0005
O ×4 at 0.9106 0.7430 0.0044
O ×4 at 0.7611 0.2256 0.6641
O ×4 at 0.7602 0.7612 0.6632
O ×4 at 0.4443 0.4969 0.5763
O ×4 at 0.1796 0.0068 0.4307
O ×4 at 0.0426 0.2490 0.8460
O ×4 at 0.1805 0.5049 0.4151
O ×4 at 0.8253 0.2532 0.8280
O ×4 at 0.6986 0.7414 0.4957
O ×4 at 0.6855 0.9966 0.2546
O ×4 at 0.4247 0.0029 0.0909
O ×4 at 0.3009 0.2546 0.0034
O ×4 at 0.3717 0.7241 0.1693
O ×4 at 0.8264 0.7564 0.8276
O ×4 at 0.9486 0.4923 0.4038
O ×4 at 0.3706 0.7291 0.6693
O ×4 at 0.9107 0.2576 0.0050
O ×4 at 0.9477 0.0071 0.9107
Volume 433.9 Å³ per formula unit, formation energy -5857 kJ/mol

* * *

Crystal structure (±0.03 eV per atom)

Pb2OsMoO6
Space group Fm-3m (No. 225), 40 atoms in the conventional cell
Cell: a = 7.924 Å
Mo ×4 at 0.5000 0.0000 0.0000; neighbours 6 O at 1.96 Å
Os ×4 at 0.0000 0.0000 0.0000; neighbours 6 O at 2.00 Å
Pb ×8 at 0.2500 0.7500 0.7500; neighbours 12 O at 2.80 Å
O ×24 at 0.5000 0.0000 0.7530; neighbours 1 Mo at 1.96 Å, 1 Os at 2.00 Å, 4 Pb at 2.80 Å
Volume 124.4 Å³ per formula unit, formation energy -12.82 eV per formula unit